## Crystal structures (computed, ±5 kJ/mol per atom)

### CaSmRh2
Space group Fm-3m (No. 225), 16 atoms in the conventional cell
Cell: a = 6.824 Å
Ca ×4 at 0.5000 0.0000 0.5000; neighbours 8 Rh at 2.95 Å, 6 Sm at 3.41 Å
Sm ×4 at 0.0000 0.0000 0.5000; neighbours 8 Rh at 2.95 Å, 6 Ca at 3.41 Å, 12 Sm at 4.83 Å
Rh ×8 at 0.2500 0.2500 0.7500; neighbours 4 Sm at 2.95 Å, 4 Ca at 2.95 Å, 6 Rh at 3.41 Å
Volume 79.4 Å³ per formula unit, formation energy -185 kJ/mol

### Rb12MgCl4O4
Space group P1 (No. 1), 21 atoms in the conventional cell
Cell: a = 7.745 Å, b = 7.995 Å, c = 10.768 Å, α = 83.87 °, β = 84.81 °, γ = 86.45 °
Rb ×1 at 0.5285 0.9614 0.2521; neighbours 2 O at 2.82–3.20 Å, 2 Cl at 3.23–3.29 Å
Rb ×1 at 0.3332 0.8039 0.6640; neighbours 1 O at 2.57 Å, 2 Cl at 3.16–3.24 Å
Rb ×1 at 0.3200 0.6735 0.0123; neighbours 2 O at 2.84–2.86 Å, 2 Cl at 3.27–3.61 Å
Rb ×1 at 0.7926 0.7668 0.9212; neighbours 2 O at 2.75–2.83 Å, 2 Cl at 3.23–3.26 Å
Rb ×1 at 0.7911 0.8338 0.5216; neighbours 2 O at 2.67–3.16 Å, 3 Cl at 3.39–3.66 Å
Rb ×1 at 0.8936 0.4949 0.2037; neighbours 2 O at 2.68–2.83 Å, 2 Cl at 3.34 Å
Rb ×1 at 0.0184 0.4472 0.7215; neighbours 2 O at 2.72–2.94 Å, 2 Cl at 3.19–3.22 Å
Rb ×1 at 0.2240 0.1962 0.0453; neighbours 2 O at 2.79–2.82 Å, 2 Cl at 3.22–3.26 Å
Rb ×1 at 0.2017 0.1781 0.4462; neighbours 2 O at 2.76–2.94 Å, 3 Cl at 3.33–3.57 Å
Rb ×1 at 0.7567 0.2280 0.9867; neighbours 2 O at 2.88–3.07 Å, 4 Cl at 3.25–3.52 Å
Rb ×1 at 0.6810 0.3228 0.4744; neighbours 2 O at 2.70–2.88 Å, 3 Cl at 3.37–3.59 Å
Rb ×1 at 0.4711 0.1491 0.7661; neighbours 2 O at 2.67–2.70 Å, 3 Cl at 3.19–4.09 Å
Mg ×1 at 0.1897 0.6267 0.4011; neighbours 1 O at 1.86 Å
Cl ×1 at 0.9210 0.0743 0.2545; neighbours 7 Rb at 3.22–3.57 Å
Cl ×1 at 0.4880 0.3745 0.2032; neighbours 7 Rb at 3.25–3.57 Å
Cl ×1 at 0.6046 0.5190 0.7601; neighbours 8 Rb at 3.16–3.66 Å
Cl ×1 at 0.9968 0.0477 0.7360; neighbours 8 Rb at 3.19–4.09 Å
O ×1 at 0.5095 0.9721 0.9910; neighbours 6 Rb at 2.70–2.88 Å
O ×1 at 0.5061 0.0397 0.5386; neighbours 6 Rb at 2.57–3.20 Å
O ×1 at 0.0332 0.4901 0.9671; neighbours 6 Rb at 2.68–3.07 Å
O ×1 at 0.9975 0.5001 0.4490; neighbours 1 Mg at 1.86 Å, 5 Rb at 2.83–3.16 Å
Volume 659.3 Å³ per formula unit, formation energy -2955 kJ/mol

### Sc2MnSe4
Space group Fd-3m (No. 227), 56 atoms in the conventional cell, origin choice 2
Cell: a = 11.088 Å
Sc ×16 at 0.0000 0.5000 0.0000; neighbours 6 Se at 2.70 Å
Mn ×8 at 0.3750 0.3750 0.8750; neighbours 4 Se at 2.54 Å
Se ×32 at 0.5071 0.2429 0.0071; neighbours 1 Mn at 2.54 Å, 3 Sc at 2.70 Å
Volume 170.4 Å³ per formula unit, formation energy -1147 kJ/mol